# Reactions of solids, 0 K (calculated)

2 RbF + BaTe → Rb2Te + BaF2   -33 ± 17 kJ/mol
3 BeI2 + 2 LuF3 → 3 BeF2 + 2 LuI3   -224 ± 12 kJ/mol
3 SrI2 + Ga2S3 → 3 SrS + 2 GaI3   233 ± 30 kJ/mol
6 KCl + Gd2Se3 → 3 K2Se + 2 GdCl3   522 ± 50 kJ/mol